## Relaxed crystal structures (computed, ±0.05 eV/atom)

### NdCo9Si4
Space group I4/mcm (No. 140), 56 atoms in the conventional cell
Cell: a = 7.714 Å, c = 11.485 Å
Nd ×4 at 0.5000 0.5000 0.2500; neighbours 16 Co at 3.13–3.30 Å, 8 Si at 3.22 Å
Co ×16 at 0.1295 0.3705 0.3198; neighbours 4 Si at 2.30–2.41 Å, 7 Co at 2.50–3.08 Å, 2 Nd at 3.13 Å
Co ×16 at 0.9301 0.1987 0.0000; neighbours 7 Co at 2.30–3.25 Å, 4 Si at 2.47–2.53 Å, 2 Nd at 3.30 Å
Co ×4 at 0.0000 0.5000 0.5000; neighbours 4 Si at 2.31 Å, 8 Co at 2.39–2.51 Å
Si ×16 at 0.6685 0.1685 0.1223; neighbours 9 Co at 2.30–2.53 Å, 2 Nd at 3.22 Å
Volume 170.8 Å³ per formula unit, formation energy -0.445 eV/atom
Same arrangement of atoms: ErCo9Si4, LaCo9Si4, CeCo9Si4, CeCo9Ge4

---

### Nd2Co19Si3
Space group C2/m (No. 12), 48 atoms in the conventional cell
Cell: a = 11.549 Å, b = 9.749 Å, c = 6.298 Å, β = 122.90 °
Nd ×4 at 0.2512 0.0000 0.6259; neighbours 19 Co at 3.05–3.37 Å, 3 Si at 3.40 Å
Co ×4 at 0.7480 0.0000 0.8748; neighbours 9 Co at 2.54–2.63 Å, 3 Si at 2.56 Å, 2 Nd at 3.14–3.16 Å
Co ×8 at 0.4553 0.3761 0.2690; neighbours 2 Si at 2.35–2.38 Å, 8 Co at 2.42–2.63 Å, 2 Nd at 3.05–3.14 Å
Co ×8 at 0.3742 0.7936 0.4384; neighbours 1 Si at 2.36 Å, 9 Co at 2.39–2.64 Å, 2 Nd at 3.05–3.13 Å
Co ×8 at 0.5436 0.8751 0.8582; neighbours 9 Co at 2.36–2.64 Å, 1 Si at 2.38 Å, 2 Nd at 3.05–3.11 Å
Co ×8 at 0.6268 0.2957 0.1903; neighbours 2 Si at 2.35–2.37 Å, 8 Co at 2.40–2.63 Å, 2 Nd at 3.05–3.14 Å
Co ×2 at 0.5000 0.0000 0.5000; neighbours 10 Co at 2.36–2.54 Å, 2 Nd at 3.37 Å
Si ×4 at 0.2500 0.2500 0.0000; neighbours 10 Co at 2.35–2.56 Å, 2 Nd at 3.40 Å
Si ×2 at 0.0000 0.0000 0.0000; neighbours 10 Co at 2.35–2.57 Å, 2 Nd at 3.40 Å
Volume 297.7 Å³ per formula unit, formation energy -0.207 eV/atom

---

### Nd5CoSi2
Space group Fmmm (No. 69), 64 atoms in the conventional cell
Cell: a = 10.830 Å, b = 10.953 Å, c = 13.420 Å
Nd ×8 at 0.7500 0.2500 0.5000; neighbours 2 Co at 3.08 Å, 4 Si at 3.10–3.36 Å, 8 Nd at 3.42–3.48 Å
Nd ×16 at 0.6673 0.0000 0.8550; neighbours 2 Co at 2.95 Å, 3 Si at 3.05–3.21 Å, 11 Nd at 3.34–4.10 Å
Nd ×16 at 0.5000 0.6789 0.8551; neighbours 1 Co at 2.97 Å, 4 Si at 3.03–3.15 Å, 11 Nd at 3.22–4.10 Å
Co ×8 at 0.0000 0.8839 0.5000; neighbours 1 Co at 2.54 Å, 8 Nd at 2.95–3.08 Å
Si ×8 at 0.7500 0.7500 0.7500; neighbours 10 Nd at 3.15–3.36 Å
Si ×8 at 0.3844 0.0000 0.5000; neighbours 1 Si at 2.50 Å, 8 Nd at 3.03–3.10 Å
Volume 199.0 Å³ per formula unit, formation energy -0.477 eV/atom